Crystal structures (calculated, ±0.9 kcal/mol per atom)

### K2UO4
Space group I4/mmm (No. 139), 14 atoms in the conventional cell
Cell: a = 4.320 Å, c = 13.120 Å
K ×4 at 0.0000 0.0000 0.3497; neighbours 9 O at 2.67–3.06 Å
U ×2 at 0.0000 0.0000 0.0000; neighbours 6 O at 1.92–2.16 Å
O ×4 at 0.5000 0.0000 0.0000; neighbours 2 U at 2.16 Å, 4 K at 2.93 Å
O ×4 at 0.5000 0.5000 0.3536; neighbours 1 U at 1.92 Å, 5 K at 2.67–3.06 Å
Volume 122.5 Å³ per formula unit, formation energy -464 kcal/mol

### KUO3
Space group Pm-3m (No. 221), 5 atoms in the conventional cell
Cell: a = 4.289 Å
K ×1 at 0.5000 0.5000 0.5000; neighbours 12 O at 3.03 Å
U ×1 at 0.0000 0.0000 0.0000; neighbours 6 O at 2.14 Å
O ×3 at 0.0000 0.5000 0.0000; neighbours 2 U at 2.14 Å, 4 K at 3.03 Å
Volume 78.9 Å³ per formula unit, formation energy -367 kcal/mol

---

Crystal structure (±4 kJ/mol per atom)

K4UO5
Space group P-1 (No. 2), 20 atoms in the conventional cell
Cell: a = 6.414 Å, b = 6.434 Å, c = 9.651 Å, α = 108.89 °, β = 101.41 °, γ = 102.31 °
K ×2 at 0.5193 0.3032 0.0960; neighbours 6 O at 2.63–3.03 Å
K ×2 at 0.4978 0.1125 0.6985; neighbours 6 O at 2.63–3.12 Å
K ×2 at 0.9990 0.3017 0.5968; neighbours 6 O at 2.66–2.79 Å
K ×1 at 0.5000 0.5000 0.5000; neighbours 6 O at 2.60–3.27 Å
K ×1 at 0.0000 0.5000 0.0000; neighbours 6 O at 2.64–2.70 Å
U ×2 at 0.0057 0.0953 0.1968; neighbours 6 O at 2.02–2.26 Å
O ×2 at 0.8018 0.7836 0.1582; neighbours 1 U at 2.02 Å, 5 K at 2.66–3.03 Å
O ×2 at 0.2117 0.0924 0.3906; neighbours 1 U at 2.07 Å, 5 K at 2.60–3.12 Å
O ×2 at 0.7929 0.5918 0.7641; neighbours 1 U at 2.02 Å, 5 K at 2.65–3.04 Å
O ×2 at 0.1823 0.9298 0.0357; neighbours 2 U at 2.23–2.26 Å, 4 K at 2.64–3.08 Å
O ×2 at 0.1980 0.7544 0.6925; neighbours 1 U at 2.05 Å, 5 K at 2.63–3.27 Å
Volume 176.2 Å³ per formula unit, formation energy -2418 kJ/mol